Polymorphs of NaSrEuWO6 (computed, machine-learned potential, ±1.5 kcal/mol)

a) F-43m, 126.5 Å³ per formula unit, energy above the lowest 30.2 kcal/mol; a = 7.969 Å
   Na (0.250, 0.250, 0.750): 6 O at 2.09 Å
   Sr (0.500, 0.000, 0.000): 12 O at 2.82 Å
   Eu (0.000, 0.000, 0.000): 12 O at 2.82 Å
   W (0.250, 0.250, 0.250): 6 O at 1.89 Å
   O (0.487, 0.750, 0.750): 1 W at 1.89 Å, 1 Na at 2.09 Å, 2 Sr at 2.82 Å, 2 Eu at 2.82 Å

b) F-43m, 142.7 Å³ per formula unit, energy above the lowest 0.0 kcal/mol; a = 8.295 Å
   Na (0.250, 0.250, 0.250): 12 O at 2.94 Å
   Sr (0.250, 0.250, 0.750): 12 O at 2.94 Å
   Eu (0.500, 0.500, 0.500): 6 O at 2.24 Å
   W (0.500, 0.500, 0.000): 6 O at 1.91 Å
   O (0.770, 0.000, 0.000): 1 W at 1.91 Å, 1 Eu at 2.24 Å, 2 Sr at 2.94 Å, 2 Na at 2.94 Å